## BaYFe2O5 polymorphs (computed, machine-learned potential, ±6 kJ/mol)

a) Pmma, 115.0 Å³ per formula unit, relative energy 0.0 kJ/mol; a = 7.949 Å, b = 3.858 Å, c = 7.501 Å
   Ba (0.500, 0.000, 0.500): 12 O at 2.77–3.11 Å
   Y (0.500, 0.000, 0.000): 8 O at 2.39–2.44 Å
   Fe (0.750, 0.500, 0.769): 5 O at 1.96–2.09 Å
   Fe (0.250, 0.500, 0.755): 5 O at 1.88–1.98 Å
   O (0.010, 0.500, 0.812): 2 Fe at 1.96–2.09 Å, 2 Y at 2.39 Å, 2 Ba at 3.03 Å
   O (0.750, 0.000, 0.188): 2 Fe at 1.98 Å, 2 Y at 2.44 Å, 2 Ba at 3.07 Å
   O (0.250, 0.500, 0.505): 2 Fe at 1.88–2.05 Å, 4 Ba at 2.77 Å
   O (0.750, 0.000, 0.819): 2 Fe at 1.96 Å, 2 Y at 2.41 Å, 2 Ba at 3.11 Å

b) P4/mmm, 113.7 Å³ per formula unit, relative energy 1.8 kJ/mol; a = 3.913 Å, c = 7.430 Å
   Ba (0.000, 0.000, 0.000): 12 O at 2.77–3.03 Å
   Y (0.000, 0.000, 0.500): 8 O at 2.41 Å
   Fe (0.500, 0.500, 0.265): 5 O at 1.97–1.99 Å
   O (0.500, 0.000, 0.311): 2 Fe at 1.99 Å, 2 Y at 2.41 Å, 2 Ba at 3.03 Å
   O (0.500, 0.500, 0.000): 2 Fe at 1.97 Å, 4 Ba at 2.77 Å